## Relaxed crystal structures (calculated, ±0.05 eV/atom)

### CaCrGe2O6
Space group P2_1/c (No. 14), 40 atoms in the conventional cell
Cell: a = 5.378 Å, b = 9.161 Å, c = 10.276 Å, β = 105.22 °
Ca ×4; neighbours 8 O at 2.31–2.80 Å
Cr ×4; neighbours 6 O at 2.04–2.39 Å
Ge ×4; neighbours 4 O at 1.71–1.81 Å
Ge ×4; neighbours 4 O at 1.70–1.80 Å
O ×4; neighbours 2 Ge at 1.79–1.81 Å, 2 Ca at 2.66–2.73 Å
O ×4; neighbours 2 Ge at 1.78–1.80 Å, 2 Ca at 2.54–2.80 Å
O ×4; neighbours 1 Ge at 1.70 Å, 1 Cr at 2.26 Å, 1 Ca at 2.31 Å
O ×4; neighbours 1 Ge at 1.71 Å, 1 Cr at 2.04 Å, 1 Ca at 2.33 Å
O ×4; neighbours 1 Ge at 1.71 Å, 2 Cr at 2.07–2.39 Å, 1 Ca at 2.34 Å
O ×4; neighbours 1 Ge at 1.73 Å, 2 Cr at 2.07–2.11 Å, 1 Ca at 2.47 Å
Volume 122.1 Å³ per formula unit, formation energy -2.311 eV/atom

---

### Ca2CrH3I2O10
Space group P2_1/c (No. 14), 72 atoms in the conventional cell
Cell: a = 10.383 Å, b = 7.306 Å, c = 13.585 Å, β = 106.81 °
Ca ×4; neighbours 8 O at 2.28–2.91 Å
Ca ×4; neighbours 7 O at 2.33–3.14 Å
Cr ×4; neighbours 4 O at 1.62–1.87 Å
H ×4
H ×4; neighbours 1 O at 0.97 Å
H ×4
I ×4; neighbours 3 O at 1.79–1.81 Å
I ×4; neighbours 3 O at 1.78–1.81 Å
O ×4; neighbours 1 I at 1.81 Å, 1 Ca at 2.33 Å
O ×4; neighbours 1 I at 1.81 Å, 2 Ca at 2.44–2.61 Å
O ×4; neighbours 1 Cr at 1.62 Å, 1 Ca at 3.14 Å
O ×4; neighbours 1 I at 1.81 Å, 1 Ca at 2.39 Å
O ×4; neighbours 1 Cr at 1.68 Å, 2 Ca at 2.39–2.56 Å
O ×4; neighbours 1 I at 1.79 Å, 2 Ca at 2.37–2.91 Å
O ×4; neighbours 1 I at 1.80 Å, 2 Ca at 2.33–2.36 Å
O ×4; neighbours 1 Cr at 1.71 Å, 2 Ca at 2.36–2.48 Å
O ×4; neighbours 1 H at 0.97 Å, 1 Cr at 1.87 Å, 1 Ca at 2.38 Å
O ×4; neighbours 1 I at 1.78 Å, 1 Ca at 2.28 Å
Volume 246.6 Å³ per formula unit, formation energy -1.403 eV/atom


## Relaxed crystal structures (±0.05 eV per atom)

### Ca2CrH2I2O11
Space group P2_1/c (No. 14), 72 atoms in the conventional cell
Cell: a = 10.028 Å, b = 7.218 Å, c = 13.935 Å, β = 106.62 °
Ca ×4; neighbours 7 O at 2.34–2.47 Å
Ca ×4; neighbours 8 O at 2.31–2.72 Å
Cr ×4; neighbours 4 O at 1.63–1.68 Å
H ×4; neighbours 1 O at 0.97 Å
H ×4; neighbours 1 O at 0.97 Å
I ×4; neighbours 3 O at 1.80 Å
I ×4; neighbours 3 O at 1.80 Å
O ×4; neighbours 1 I at 1.80 Å, 1 Ca at 2.39 Å
O ×4; neighbours 1 I at 1.80 Å, 1 Ca at 2.31 Å
O ×4; neighbours 1 I at 1.80 Å, 1 Ca at 2.41 Å
O ×4; neighbours 1 Cr at 1.68 Å, 1 Ca at 2.35 Å
O ×4; neighbours 1 Cr at 1.64 Å, 2 Ca at 2.47–2.72 Å
O ×4; neighbours 1 I at 1.81 Å, 2 Ca at 2.39–2.65 Å
O ×4; neighbours 1 Cr at 1.65 Å, 2 Ca at 2.42–2.52 Å
O ×4; neighbours 1 I at 1.81 Å, 2 Ca at 2.44–2.55 Å
O ×4; neighbours 1 I at 1.81 Å, 2 Ca at 2.34–2.37 Å
O ×4; neighbours 1 Cr at 1.63 Å
O ×4; neighbours 2 H at 0.97 Å, 1 Ca at 2.34 Å
Volume 241.6 Å³ per formula unit, formation energy -28.54 eV per formula unit

---

### Ca6Cr2HN6
Space group R-3 (No. 148), 45 atoms in the conventional cell
Cell: a = 8.962 Å, c = 9.146 Å
Ca ×18; neighbours 5 N at 2.46–2.52 Å
Cr ×6; neighbours 3 N at 1.82 Å, 1 Cr at 2.22 Å
H ×3
N ×18; neighbours 1 Cr at 1.82 Å, 5 Ca at 2.46–2.52 Å
Volume 212.1 Å³ per formula unit, formation energy -14.24 eV per formula unit

---

### CaNdCrHfO6
Space group F-43m (No. 216), 40 atoms in the conventional cell
Cell: a = 7.874 Å
Ca ×4; neighbours 12 O at 2.78 Å
Nd ×4; neighbours 12 O at 2.78 Å
Hf ×4; neighbours 6 O at 2.02 Å
Cr ×4; neighbours 6 O at 1.92 Å
O ×24; neighbours 1 Cr at 1.92 Å, 1 Hf at 2.02 Å, 2 Nd at 2.78 Å, 2 Ca at 2.78 Å
Volume 122.0 Å³ per formula unit, formation energy -32.61 eV per formula unit
Same arrangement of atoms: SrEuFeNbO6, KNiLaWO6, NaSrFeBiO6, BaGdInWO6

---

### CaHg2Cr4O8
Space group C2/m (No. 12), 30 atoms in the conventional cell
Cell: a = 10.568 Å, b = 6.123 Å, c = 5.852 Å, β = 107.34 °
Ca ×2; neighbours 6 O at 2.20–2.30 Å
Cr ×4; neighbours 6 O at 1.99–2.07 Å
Cr ×2; neighbours 6 O at 2.00 Å
Cr ×2; neighbours 4 O at 2.09 Å
Hg ×4; neighbours 4 O at 2.21–2.71 Å
O ×4; neighbours 3 Cr at 2.01 Å, 1 Hg at 2.21 Å
O ×4; neighbours 2 Cr at 1.99 Å, 1 Ca at 2.20 Å, 1 Hg at 2.25 Å
O ×8; neighbours 3 Cr at 2.00–2.09 Å, 1 Ca at 2.30 Å, 1 Hg at 2.71 Å
Volume 180.7 Å³ per formula unit, formation energy -26.32 eV per formula unit

---

### Ca2CrIrO6
Space group P2_1/c (No. 14), 20 atoms in the conventional cell
Cell: a = 5.315 Å, b = 5.455 Å, c = 9.248 Å, β = 125.03 °
Ca ×4; neighbours 9 O at 2.30–3.08 Å
Cr ×2; neighbours 6 O at 1.95–1.96 Å
Ir ×2; neighbours 6 O at 1.96 Å
O ×4; neighbours 1 Cr at 1.95 Å, 1 Ir at 1.96 Å, 3 Ca at 2.30–3.08 Å
O ×4; neighbours 1 Cr at 1.96 Å, 1 Ir at 1.97 Å, 3 Ca at 2.32–2.64 Å
O ×4; neighbours 1 Cr at 1.96 Å, 1 Ir at 1.97 Å, 3 Ca at 2.32–2.64 Å
Volume 109.8 Å³ per formula unit, formation energy -22.54 eV per formula unit

---

### Ca3La5Mn7CrO24
Space group P1 (No. 1), 40 atoms in the conventional cell
Cell: a = 5.421 Å, b = 7.635 Å, c = 10.867 Å, α = 89.91 °, β = 89.94 °, γ = 89.89 °
Ca ×1; neighbours 10 O at 2.38–3.09 Å
Ca ×1; neighbours 12 O at 2.37–3.15 Å
Ca ×1; neighbours 10 O at 2.40–3.01 Å
La ×1; neighbours 12 O at 2.42–3.13 Å
La ×1; neighbours 12 O at 2.43–3.11 Å
La ×1; neighbours 12 O at 2.43–3.17 Å
La ×1; neighbours 12 O at 2.40–3.12 Å
La ×1; neighbours 12 O at 2.41–3.14 Å
Mn ×1; neighbours 6 O at 1.89–1.95 Å
Mn ×1; neighbours 6 O at 1.92–1.95 Å
Mn ×1; neighbours 6 O at 1.92–2.01 Å
Mn ×1; neighbours 6 O at 1.90–1.95 Å
Mn ×1; neighbours 6 O at 1.93–1.98 Å
Mn ×1; neighbours 6 O at 1.89–1.95 Å
Mn ×1; neighbours 6 O at 1.93–1.98 Å
Cr ×1; neighbours 6 O at 1.96–1.99 Å
O ×1; neighbours 2 Mn at 1.94–1.97 Å, 3 La at 2.41–2.90 Å, 1 Ca at 3.01 Å
O ×1; neighbours 2 Mn at 1.94–1.96 Å, 1 Ca at 2.40 Å, 3 La at 2.55–3.07 Å
O ×1; neighbours 2 Mn at 1.89–2.01 Å, 1 Ca at 2.41 Å, 2 La at 2.62–2.71 Å
O ×1; neighbours 1 Mn at 1.95 Å, 1 Cr at 1.97 Å, 3 La at 2.43–2.70 Å, 1 Ca at 3.15 Å
O ×1; neighbours 2 Mn at 1.94 Å, 1 Ca at 2.42 Å, 2 La at 2.60–2.70 Å
O ×1; neighbours 2 Mn at 1.93–1.98 Å, 3 La at 2.46–2.73 Å, 1 Ca at 3.10 Å
O ×1; neighbours 2 Mn at 1.94–1.98 Å, 1 Ca at 2.45 Å, 3 La at 2.59–3.10 Å
O ×1; neighbours 1 Mn at 1.95 Å, 1 Cr at 1.98 Å, 1 Ca at 2.42 Å, 3 La at 2.63–3.14 Å
O ×1; neighbours 2 Mn at 1.93 Å, 1 Ca at 2.41 Å, 2 La at 2.61–2.73 Å
O ×1; neighbours 2 Mn at 1.89–2.00 Å, 1 Ca at 2.40 Å, 2 La at 2.63–2.70 Å
O ×1; neighbours 2 Mn at 1.92–1.94 Å, 2 Ca at 2.38–3.05 Å, 2 La at 2.58–2.90 Å
O ×1; neighbours 1 Mn at 1.90 Å, 1 Cr at 1.96 Å, 2 Ca at 2.37–3.09 Å, 2 La at 2.60–2.89 Å
O ×1; neighbours 1 Mn at 1.93 Å, 1 Cr at 1.99 Å, 4 La at 2.44–3.12 Å
O ×1; neighbours 2 Mn at 1.94–1.95 Å, 2 La at 2.40–2.92 Å, 2 Ca at 2.49–2.97 Å
O ×1; neighbours 1 Mn at 1.95 Å, 1 Cr at 1.97 Å, 3 La at 2.44–3.13 Å, 1 Ca at 2.77 Å
O ×1; neighbours 2 Mn at 1.89–1.98 Å, 2 La at 2.43–3.11 Å, 2 Ca at 2.63 Å
O ×1; neighbours 2 Mn at 1.92–1.95 Å, 2 La at 2.44–3.07 Å, 2 Ca at 2.60–2.68 Å
O ×1; neighbours 2 Mn at 1.95 Å, 3 La at 2.48–3.09 Å, 1 Ca at 2.78 Å
O ×1; neighbours 2 Mn at 1.93–1.96 Å, 3 La at 2.46–3.12 Å, 1 Ca at 2.61 Å
O ×1; neighbours 2 Mn at 1.93 Å, 2 La at 2.47–3.00 Å, 2 Ca at 2.57–2.68 Å
O ×1; neighbours 1 Mn at 1.93 Å, 1 Cr at 1.96 Å, 3 La at 2.43–3.17 Å, 1 Ca at 2.65 Å
O ×1; neighbours 2 Mn at 1.89–2.01 Å, 2 La at 2.46–3.02 Å, 2 Ca at 2.59–2.69 Å
O ×1; neighbours 2 Mn at 1.91–1.93 Å, 2 La at 2.43–3.03 Å, 2 Ca at 2.49–2.97 Å
O ×1; neighbours 2 Mn at 1.91–1.95 Å, 2 La at 2.42–3.03 Å, 2 Ca at 2.47–3.01 Å
Volume 449.8 Å³ per formula unit, formation energy -114.57 eV per formula unit